# Crystal structures (calculated, from a machine-learned potential, ±1.2 kcal/mol per atom)

### Mg6Si5
Space group Cm (No. 8), 44 atoms in the conventional cell
Cell: a = 30.312 Å, b = 3.715 Å, c = 7.634 Å, β = 92.42 °
Mg ×2 at 0.2205 0.5000 0.0747; neighbours 1 Si at 2.68 Å, 8 Mg at 3.01–3.24 Å
Mg ×2 at 0.4985 0.5000 0.4700; neighbours 3 Si at 2.64–2.89 Å, 8 Mg at 3.15–3.52 Å
Mg ×2 at 0.0689 0.5000 0.2995; neighbours 6 Si at 2.79–3.06 Å, 4 Mg at 3.15–3.31 Å
Mg ×2 at 0.4242 0.0000 0.6413; neighbours 7 Si at 2.76–2.96 Å, 5 Mg at 3.24–3.32 Å
Mg ×2 at 0.3343 0.5000 0.5752; neighbours 4 Si at 2.79–2.96 Å, 7 Mg at 3.26–3.32 Å
Mg ×2 at 0.1592 0.0000 0.3120; neighbours 4 Si at 2.82–2.85 Å, 6 Mg at 3.24–3.31 Å
Mg ×2 at 0.0274 0.5000 0.7926; neighbours 8 Si at 2.70–3.03 Å, 3 Mg at 3.18–3.29 Å
Mg ×2 at 0.4476 0.0000 0.1265; neighbours 8 Si at 2.83–3.05 Å, 2 Mg at 3.52 Å
Mg ×2 at 0.2769 0.0000 0.2991; neighbours 1 Si at 2.69 Å, 6 Mg at 3.01–3.26 Å
Mg ×2 at 0.1707 0.0000 0.8047; neighbours 6 Si at 2.79–2.93 Å, 5 Mg at 3.10–3.21 Å
Mg ×2 at 0.2261 0.5000 0.5510; neighbours 1 Si at 2.79 Å, 9 Mg at 3.12–3.28 Å
Mg ×2 at 0.2729 0.0000 0.8307; neighbours 1 Si at 2.65 Å, 7 Mg at 3.10–3.32 Å
Si ×2 at 0.4658 0.5000 0.8592; neighbours 2 Si at 2.38–2.42 Å, 6 Mg at 2.70–2.83 Å
Si ×2 at 0.0177 0.0000 0.1026; neighbours 2 Si at 2.38–2.41 Å, 7 Mg at 2.81–3.03 Å
Si ×2 at 0.1322 0.5000 0.0452; neighbours 2 Si at 2.38 Å, 6 Mg at 2.68–2.89 Å
Si ×2 at 0.3503 0.0000 0.0057; neighbours 3 Si at 2.36–2.43 Å, 2 Mg at 2.65–3.05 Å
Si ×2 at 0.4143 0.5000 0.3665; neighbours 2 Si at 2.39 Å, 6 Mg at 2.64–2.96 Å
Si ×2 at 0.0847 0.0000 0.6152; neighbours 3 Si at 2.43–2.63 Å, 6 Mg at 2.79–3.06 Å
Si ×2 at 0.1343 0.5000 0.5673; neighbours 2 Si at 2.43 Å, 6 Mg at 2.79–2.82 Å
Si ×2 at 0.3658 0.0000 0.3199; neighbours 3 Si at 2.39–2.43 Å, 5 Mg at 2.69–2.96 Å
Si ×2 at 0.3864 0.5000 0.8854; neighbours 3 Si at 2.36–2.42 Å, 3 Mg at 2.79–2.90 Å
Si ×2 at 0.0870 0.0000 0.9595; neighbours 4 Si at 2.38–2.63 Å, 3 Mg at 2.84 Å
Volume 214.7 Å³ per formula unit, formation energy 19 kcal/mol

### MgSi2
Space group P1 (No. 1), 12 atoms in the conventional cell
Cell: a = 3.847 Å, b = 4.540 Å, c = 13.308 Å, α = 85.81 °, β = 85.76 °, γ = 67.18 °
Mg ×1 at 0.5475 0.9899 0.1245; neighbours 6 Si at 2.81–2.93 Å, 4 Mg at 3.11–3.21 Å
Mg ×1 at 0.2051 0.7831 0.9499; neighbours 8 Si at 2.66–3.01 Å, 3 Mg at 3.12–3.36 Å
Mg ×1 at 0.3272 0.6455 0.7027; neighbours 10 Si at 2.73–2.92 Å, 1 Mg at 3.36 Å
Mg ×1 at 0.8888 0.1926 0.2996; neighbours 8 Si at 2.64–3.06 Å, 2 Mg at 3.11–3.21 Å
Si ×1 at 0.9279 0.3856 0.8385; neighbours 3 Si at 2.42–2.54 Å, 5 Mg at 2.78–3.01 Å
Si ×1 at 0.2179 0.5830 0.2277; neighbours 1 Si at 2.42 Å, 6 Mg at 2.64–2.90 Å
Si ×1 at 0.2042 0.5963 0.4092; neighbours 4 Si at 2.41–2.54 Å, 3 Mg at 2.84–3.06 Å
Si ×1 at 0.0063 0.4103 0.5691; neighbours 3 Si at 2.41–2.53 Å, 2 Mg at 2.73–2.92 Å
Si ×1 at 0.8744 0.3883 0.0205; neighbours 1 Si at 2.42 Å, 6 Mg at 2.66–2.93 Å
Si ×1 at 0.6102 0.0263 0.7975; neighbours 3 Si at 2.47–2.54 Å, 5 Mg at 2.78–2.99 Å
Si ×1 at 0.6726 0.0525 0.6117; neighbours 4 Si at 2.42–2.53 Å, 3 Mg at 2.78–2.83 Å
Si ×1 at 0.5175 0.9470 0.4488; neighbours 3 Si at 2.42–2.54 Å, 2 Mg at 2.78–3.05 Å
Volume 53.4 Å³ per formula unit, formation energy 15 kcal/mol

### Mg5Si9
Space group P1 (No. 1), 28 atoms in the conventional cell
Cell: a = 7.190 Å, b = 7.313 Å, c = 10.995 Å, α = 87.47 °, β = 78.24 °, γ = 66.53 °
Mg ×1 at 0.2648 0.6945 0.6791; neighbours 5 Si at 2.64–3.04 Å, 4 Mg at 3.06–3.49 Å
Mg ×1 at 0.4955 0.6374 0.3861; neighbours 7 Si at 2.72–3.03 Å, 2 Mg at 3.01–3.27 Å
Mg ×1 at 0.8895 0.5124 0.6625; neighbours 7 Si at 2.78–3.13 Å, 4 Mg at 3.32–3.49 Å
Mg ×1 at 0.3232 0.1608 0.3340; neighbours 6 Si at 2.66–3.03 Å, 2 Mg at 3.27–3.37 Å
Mg ×1 at 0.3388 0.0769 0.6273; neighbours 7 Si at 2.66–3.03 Å, 4 Mg at 3.06–3.48 Å
Mg ×1 at 0.7172 0.2163 0.4582; neighbours 7 Si at 2.75–2.94 Å, 2 Mg at 3.01–3.45 Å
Mg ×1 at 0.2107 0.4304 0.0824; neighbours 7 Si at 2.67–3.10 Å, 4 Mg at 3.18–3.41 Å
Mg ×1 at 0.6687 0.4454 0.9572; neighbours 8 Si at 2.71–3.09 Å, 4 Mg at 3.18–3.41 Å
Mg ×1 at 0.0232 0.1071 0.0683; neighbours 8 Si at 2.74–3.12 Å, 2 Mg at 3.18 Å
Mg ×1 at 0.8946 0.7577 0.9082; neighbours 6 Si at 2.76–3.12 Å, 4 Mg at 3.17–3.41 Å
Si ×1 at 0.5449 0.0456 0.0479; neighbours 3 Si at 2.35–2.38 Å, 2 Mg at 2.76–2.86 Å
Si ×1 at 0.2828 0.7332 0.9704; neighbours 2 Si at 2.39 Å, 4 Mg at 2.67–2.94 Å
Si ×1 at 0.9243 0.3764 0.2763; neighbours 2 Si at 2.41–2.43 Å, 5 Mg at 2.75–2.93 Å
Si ×1 at 0.8525 0.9204 0.6263; neighbours 3 Si at 2.37–2.45 Å, 3 Mg at 2.78–2.93 Å
Si ×1 at 0.0592 0.5654 0.3831; neighbours 4 Si at 2.38–2.44 Å, 2 Mg at 2.81–3.13 Å
Si ×1 at 0.0868 0.3383 0.8576; neighbours 2 Si at 2.38–2.40 Å, 6 Mg at 2.78–3.03 Å
Si ×1 at 0.4165 0.8046 0.1357; neighbours 4 Si at 2.38 Å, 3 Mg at 3.03 Å
Si ×1 at 0.6634 0.2533 0.7206; neighbours 3 Si at 2.40–2.42 Å, 3 Mg at 2.84–3.02 Å
Si ×1 at 0.1246 0.8437 0.2960; neighbours 4 Si at 2.36–2.38 Å, 2 Mg at 2.85–3.12 Å
Si ×1 at 0.1199 0.9807 0.4878; neighbours 2 Si at 2.36 Å, 5 Mg at 2.66–2.94 Å
Si ×1 at 0.9684 0.0934 0.8070; neighbours 2 Si at 2.40 Å, 5 Mg at 2.85–3.04 Å
Si ×1 at 0.7869 0.9345 0.2544; neighbours 4 Si at 2.38–2.47 Å, 3 Mg at 2.94–3.03 Å
Si ×1 at 0.6052 0.2602 0.1777; neighbours 2 Si at 2.38–2.43 Å, 4 Mg at 2.69–3.00 Å
Si ×1 at 0.5175 0.7853 0.7976; neighbours 2 Si at 2.40–2.44 Å, 5 Mg at 2.73–3.12 Å
Si ×1 at 0.7712 0.6584 0.1545; neighbours 3 Si at 2.39–2.41 Å, 4 Mg at 2.83–3.09 Å
Si ×1 at 0.4382 0.1292 0.8577; neighbours 4 Si at 2.35–2.44 Å, 2 Mg at 2.85–3.10 Å
Si ×1 at 0.2952 0.4203 0.5194; neighbours 1 Si at 2.39 Å, 6 Mg at 2.64–2.84 Å
Si ×1 at 0.7164 0.8179 0.4667; neighbours 3 Si at 2.44–2.47 Å, 4 Mg at 2.72–3.10 Å
Volume 259.4 Å³ per formula unit, formation energy 48 kcal/mol

### Mg3Si4
Space group P1 (No. 1), 14 atoms in the conventional cell
Cell: a = 5.496 Å, b = 5.662 Å, c = 10.045 Å, α = 89.75 °, β = 81.37 °, γ = 65.48 °
Mg ×1 at 0.8864 0.9129 0.5633; neighbours 7 Si at 2.66–3.11 Å, 2 Mg at 3.27–3.30 Å
Mg ×1 at 0.8446 0.1227 0.8723; neighbours 4 Si at 2.73–2.94 Å, 3 Mg at 3.12–3.27 Å
Mg ×1 at 0.8530 0.4090 0.2228; neighbours 5 Si at 2.69–3.11 Å, 4 Mg at 3.08–3.42 Å
Mg ×1 at 0.4564 0.7239 0.7469; neighbours 6 Si at 2.73–2.92 Å, 3 Mg at 3.12–3.30 Å
Mg ×1 at 0.2550 0.4967 0.0019; neighbours 6 Si at 2.70–2.94 Å, 4 Mg at 3.08–3.41 Å
Mg ×1 at 0.5263 0.0273 0.2175; neighbours 7 Si at 2.65–3.10 Å, 4 Mg at 3.21–3.42 Å
Si ×1 at 0.1691 0.3977 0.4046; neighbours 3 Si at 2.34–2.44 Å, 3 Mg at 2.69–3.00 Å
Si ×1 at 0.3511 0.7040 0.3652; neighbours 3 Si at 2.34–2.40 Å, 3 Mg at 2.73–2.81 Å
Si ×1 at 0.9585 0.3484 0.6186; neighbours 3 Si at 2.36–2.44 Å, 4 Mg at 2.73–3.11 Å
Si ×1 at 0.0107 0.6166 0.7809; neighbours 2 Si at 2.36–2.42 Å, 5 Mg at 2.70–2.92 Å
Si ×1 at 0.7032 0.6137 0.9794; neighbours 2 Si at 2.41 Å, 6 Mg at 2.73–3.10 Å
Si ×1 at 0.0557 0.8763 0.2017; neighbours 2 Si at 2.40–2.44 Å, 4 Mg at 2.65–3.07 Å
Si ×1 at 0.3915 0.0018 0.5195; neighbours 3 Si at 2.39–2.44 Å, 4 Mg at 2.66–3.03 Å
Si ×1 at 0.2849 0.0026 0.0056; neighbours 2 Si at 2.41–2.44 Å, 6 Mg at 2.70–3.11 Å
Volume 140.3 Å³ per formula unit, formation energy 17 kcal/mol

### MgSi2
Space group Pbam (No. 55), 24 atoms in the conventional cell
Cell: a = 7.026 Å, b = 10.427 Å, c = 6.009 Å
Mg ×4 at 0.6984 0.5771 0.0000; neighbours 6 Si at 2.74–2.94 Å, 3 Mg at 3.06–3.22 Å
Mg ×4 at 0.7519 0.1240 0.5000; neighbours 8 Si at 2.74–3.06 Å, 2 Mg at 3.06 Å
Si ×8 at 0.0219 0.6940 0.8005; neighbours 3 Si at 2.40–2.43 Å, 4 Mg at 2.74–3.06 Å
Si ×8 at 0.1671 0.1197 0.3009; neighbours 3 Si at 2.39–2.43 Å, 3 Mg at 2.74–2.99 Å
Volume 55.0 Å³ per formula unit, formation energy 9 kcal/mol

### MgSi2
Space group Cmcm (No. 63), 12 atoms in the conventional cell
Cell: a = 3.497 Å, b = 10.952 Å, c = 5.318 Å
Mg ×4 at 0.5000 0.6831 0.7500; neighbours 8 Si at 2.76–2.97 Å, 6 Mg at 3.50 Å
Si ×4 at 0.5000 0.3839 0.7500; neighbours 4 Si at 2.54 Å, 4 Mg at 2.76–2.81 Å
Si ×4 at 0.0000 0.5000 0.5000; neighbours 6 Si at 2.54–2.66 Å, 4 Mg at 2.97 Å
Volume 50.9 Å³ per formula unit, formation energy 11 kcal/mol

### MgSi
Space group P1 (No. 1), 12 atoms in the conventional cell
Cell: a = 4.839 Å, b = 5.577 Å, c = 9.241 Å, α = 94.91 °, β = 99.22 °, γ = 104.93 °
Mg ×1 at 0.1055 0.5587 0.2526; neighbours 5 Si at 2.60–3.11 Å, 4 Mg at 3.12–3.24 Å
Mg ×1 at 0.0728 0.8328 0.8115; neighbours 6 Si at 2.72–3.06 Å, 4 Mg at 2.87–3.37 Å
Mg ×1 at 0.3319 0.1010 0.5292; neighbours 6 Si at 2.64–3.10 Å, 4 Mg at 3.13–3.37 Å
Mg ×1 at 0.7155 0.7151 0.4602; neighbours 5 Si at 2.72–2.91 Å, 5 Mg at 3.12–3.35 Å
Mg ×1 at 0.2624 0.3860 0.8258; neighbours 6 Si at 2.69–2.97 Å, 4 Mg at 2.87–3.38 Å
Mg ×1 at 0.4512 0.1878 0.1534; neighbours 5 Si at 2.72–2.84 Å, 3 Mg at 3.14–3.38 Å
Si ×1 at 0.9238 0.9768 0.2224; neighbours 2 Si at 2.42–2.46 Å, 6 Mg at 2.72–3.11 Å
Si ×1 at 0.2083 0.5826 0.5638; neighbours 1 Si at 2.47 Å, 7 Mg at 2.72–2.90 Å
Si ×1 at 0.8038 0.4750 0.9851; neighbours 2 Si at 2.41–2.44 Å, 5 Mg at 2.60–2.97 Å
Si ×1 at 0.6117 0.8382 0.9764; neighbours 3 Si at 2.40–2.46 Å, 4 Mg at 2.76–2.90 Å
Si ×1 at 0.8171 0.2240 0.4235; neighbours 2 Si at 2.42–2.47 Å, 6 Mg at 2.64–2.91 Å
Si ×1 at 0.6961 0.1219 0.7961; neighbours 2 Si at 2.40 Å, 5 Mg at 2.71–3.06 Å
Volume 39.3 Å³ per formula unit, formation energy 4 kcal/mol

### Mg9Si5
Space group P1 (No. 1), 28 atoms in the conventional cell
Cell: a = 7.192 Å, b = 7.232 Å, c = 12.359 Å, α = 77.80 °, β = 84.46 °, γ = 61.33 °
Mg ×1 at 0.7834 0.0124 0.7036; neighbours 4 Si at 2.67–2.88 Å, 6 Mg at 2.96–3.16 Å
Mg ×1 at 0.1134 0.7718 0.5361; neighbours 3 Si at 2.68–2.70 Å, 7 Mg at 2.84–3.46 Å
Mg ×1 at 0.3441 0.8169 0.7087; neighbours 4 Si at 2.67–2.95 Å, 6 Mg at 2.95–3.24 Å
Mg ×1 at 0.6877 0.0556 0.4648; neighbours 4 Si at 2.67–2.81 Å, 8 Mg at 2.84–3.42 Å
Mg ×1 at 0.7868 0.6311 0.6322; neighbours 3 Si at 2.73–2.89 Å, 7 Mg at 2.95–3.41 Å
Mg ×1 at 0.1870 0.2821 0.5478; neighbours 4 Si at 2.74–2.86 Å, 6 Mg at 3.05–3.43 Å
Mg ×1 at 0.3079 0.9661 0.1805; neighbours 5 Si at 2.82–2.99 Å, 6 Mg at 3.11–3.46 Å
Mg ×1 at 0.6986 0.8882 0.0131; neighbours 4 Si at 2.67–2.81 Å, 8 Mg at 3.13–3.42 Å
Mg ×1 at 0.6707 0.1792 0.1818; neighbours 5 Si at 2.80–2.94 Å, 7 Mg at 3.19–3.50 Å
Mg ×1 at 0.4137 0.6542 0.0099; neighbours 4 Si at 2.66–2.78 Å, 7 Mg at 3.07–3.36 Å
Mg ×1 at 0.0870 0.5703 0.1781; neighbours 5 Si at 2.77–3.02 Å, 6 Mg at 3.11–3.40 Å
Mg ×1 at 0.9421 0.3624 0.0164; neighbours 4 Si at 2.67–2.85 Å, 8 Mg at 3.02–3.51 Å
Mg ×1 at 0.7394 0.7040 0.3584; neighbours 4 Si at 2.64–2.99 Å, 7 Mg at 2.96–3.50 Å
Mg ×1 at 0.3484 0.1338 0.8293; neighbours 4 Si at 2.68–2.92 Å, 6 Mg at 3.00–3.51 Å
Mg ×1 at 0.4248 0.5331 0.3663; neighbours 4 Si at 2.74–2.97 Å, 8 Mg at 3.04–3.50 Å
Mg ×1 at 0.6326 0.3503 0.8447; neighbours 4 Si at 2.70–2.81 Å, 8 Mg at 3.01–3.41 Å
Mg ×1 at 0.9633 0.2340 0.3369; neighbours 4 Si at 2.66–2.78 Å, 8 Mg at 3.01–3.46 Å
Mg ×1 at 0.0995 0.6177 0.8434; neighbours 3 Si at 2.75–2.79 Å, 7 Mg at 2.96–3.42 Å
Si ×1 at 0.0228 0.9546 0.0438; neighbours 1 Si at 2.44 Å, 6 Mg at 2.66–2.89 Å
Si ×1 at 0.0166 0.8508 0.3202; neighbours 8 Mg at 2.64–2.90 Å
Si ×1 at 0.7688 0.3358 0.5343; neighbours 1 Si at 2.54 Å, 7 Mg at 2.67–2.99 Å
Si ×1 at 0.0342 0.0305 0.8421; neighbours 1 Si at 2.44 Å, 5 Mg at 2.67–2.79 Å
Si ×1 at 0.6830 0.5708 0.1817; neighbours 9 Mg at 2.70–2.90 Å
Si ×1 at 0.4337 0.4107 0.6462; neighbours 1 Si at 2.54 Å, 6 Mg at 2.70–2.95 Å
Si ×1 at 0.3555 0.3013 0.0105; neighbours 9 Mg at 2.75–3.02 Å
Si ×1 at 0.6841 0.7010 0.8450; neighbours 9 Mg at 2.73–2.88 Å
Si ×1 at 0.4187 0.8883 0.4898; neighbours 1 Si at 2.48 Å, 6 Mg at 2.64–2.89 Å
Si ×1 at 0.3519 0.1935 0.3341; neighbours 1 Si at 2.48 Å, 7 Mg at 2.66–2.89 Å
Volume 275.6 Å³ per formula unit, formation energy -13 kcal/mol

# Polymorphs of Mg4Si3 (±7 meV/atom)

1) P1, 135.6 Å³ per formula unit, relative energy 124 meV/atom
   Mg: 3 to 7 Si at 2.63–3.14 Å, 4 to 7 Mg at 2.85–3.52 Å
   Si: 1 to 3 Si at 2.40–2.66 Å, 5 to 8 Mg at 2.63–3.14 Å

2) P1, 134.3 Å³ per formula unit, relative energy 79 meV/atom
   Mg: 4 to 6 Si at 2.61–3.11 Å, 5 to 8 Mg at 3.00–3.52 Å
   Si: 1 to 2 Si at 2.40–2.60 Å, 5 to 8 Mg at 2.61–3.11 Å

3) P1, 137.2 Å³ per formula unit, relative energy 107 meV/atom
   Mg: 3 to 5 Si at 2.63–3.14 Å, 5 to 8 Mg at 2.95–3.52 Å
   Si: 1 to 3 Si at 2.39–2.60 Å, 3 to 8 Mg at 2.63–3.14 Å

4) P-1, 133.9 Å³ per formula unit, relative energy 0 meV/atom
   Mg: 5 to 6 Si at 2.61–3.11 Å, 4 to 6 Mg at 2.88–3.46 Å
   Si: 1 to 2 Si at 2.35–2.46 Å, 7 to 8 Mg at 2.61–3.11 Å

# Polymorphs of Mg2Si3 (±0.8 kcal/mol)

a) P-1, 87.9 Å³ per formula unit, energy above the lowest 8.3 kcal/mol; a = 4.414 Å, b = 5.504 Å, c = 8.251 Å, α = 90.5 °, β = 105.3 °, γ = 113.5 °
   Mg: 8 to 9 Si at 2.75–3.09 Å, 4 to 5 Mg at 2.98–3.34 Å
   Si: 3 to 4 Si at 2.38–2.59 Å, 4 to 7 Mg at 2.75–3.09 Å
b) Cm, 95.8 Å³ per formula unit, energy above the lowest 0.0 kcal/mol; a = 40.107 Å, b = 3.653 Å, c = 5.229 Å, β = 90.1 °
   Mg: 5 to 8 Si at 2.59–2.99 Å, 0 to 6 Mg at 3.19–3.52 Å
   Si: 2 to 3 Si at 2.35–2.43 Å, 3 to 6 Mg at 2.59–2.99 Å
c) P-1, 94.6 Å³ per formula unit, energy above the lowest 13.1 kcal/mol; a = 5.254 Å, b = 5.921 Å, c = 6.148 Å, α = 88.0 °, β = 83.2 °, γ = 85.0 °
   Mg: 5 to 6 Si at 2.60–3.04 Å, 3 Mg at 2.95–3.25 Å
   Si: 2 to 3 Si at 2.34–2.54 Å, 3 to 4 Mg at 2.60–3.04 Å